## SrTAlO4, T = La, Ce, Pr, Nd, Sm and Eu, space group I4mm (No. 107) (calculated, ±0.03 eV per atom)

| compound | a (Å) | c (Å) | energy of formation (eV per formula unit) |
| --- | --- | --- | --- |
| SrLaAlO4 | 3.746 | 12.474 | -24.92 |
| SrCeAlO4 | 3.728 | 12.390 | -24.96 |
| SrPrAlO4 | 3.723 | 12.327 | -24.86 |
| SrNdAlO4 | 3.715 | 12.286 | -24.88 |
| SrSmAlO4 | 3.701 | 12.216 | -24.83 |
| SrEuAlO4 | 3.698 | 12.182 | -23.92 |